Lowest-energy products of mixtures of solids, 0 K (computed)

CO2 + Np = C + NpO2   -152 ± 1.8 kcal/mol
2 InBr3 + 9 Pd = 3 PdBr2 + 2 Pd3In   -2 ± 8 kcal/mol
HoI3 + SiI4: no products of lower energy found
LuN + P3N5: no products of lower energy found
ZnTe + PdTe2: no products of lower energy found
RbI + Sm: no products of lower energy found


CdTe + 2 Pd → PdCd + PdTe   -71 ± 15 kJ/mol
ThCl4 + Pt: no products of lower energy found
Rb2Se + Nd2Se3 → 2 RbNdSe2   -124 ± 20 kJ/mol
3 HfO2 + 4 Lu → 3 Hf + 2 Lu2O3   -468 ± 20 kJ/mol
Pm2O3 + Zr: no products of lower energy found
OsO2 + 6 MnO → Os + 2 Mn3O4   -185 ± 30 kJ/mol
5 CF4 + 4 Mo → 5 C + 4 MoF5   -819 ± 60 kJ/mol
SiF4 + RuF4: no products of lower energy found
NaBr + Hg2Br2: no products of lower energy found
2 VCl5 + SnCl2 → SnCl4 + 2 VCl4   -210 ± 10 kJ/mol


3 SnI4 + 4 Bi -> 3 BiI + BiI3 + 3 SnI2
Formation energies (kcal/mol): SnI4 −48.9; Bi 0.0; BiI −12.7; BiI3 −36.6; SnI2 −35.9.
ΔE = 3×(−12.7) + 1×(−36.6) + 3×(−35.9) − 3×(−48.9) − 4×(0.0) ≈ −36 ± 9 kcal/mol

TiI4 + ZnI2: no products of lower energy found


SrI2 + GaI3: no products of lower energy found
PuTe2 + Tb2Te3: no products of lower energy found
TlBr + CdBr2 -> TlCdBr3   -14 ± 4 kJ/mol
Tb2S3 + Tl: no products of lower energy found
ZnCl2 + Sm -> Zn + SmCl2   -382 ± 8 kJ/mol
TiF4 + CoF3: no products of lower energy found
3 PBr5 + 5 Ru -> PBr3 + 4 RuBr3 + RuP2   -328 ± 40 kJ/mol
3 SiI4 + 4 Sc -> 3 Si + 4 ScI3   -1385 ± 40 kJ/mol


HoBr3 + Hg: no products of lower energy found

TcS2 + RuS2: no products of lower energy found

2 AsBr3 + 3 Ir ⟶ IrAs2 + 2 IrBr3
Formation energies (kJ/mol): AsBr3 −186.5; Ir 0.0; IrAs2 −157.1; IrBr3 −143.1.
ΔE = 1×(−157.1) + 2×(−143.1) − 2×(−186.5) − 3×(0.0) ≈ −70 ± 20 kJ/mol

YbF3 + W: no products of lower energy found

MoTe2 + Nd2Te3: no products of lower energy found

PmN + Zr ⟶ Pm + ZrN
Formation energies (kJ/mol): PmN −318.7181; Zr 0.0000; Pm 0.0000; ZrN −364.2225.
ΔE = 1×(0.0000) + 1×(−364.2225) − 1×(−318.7181) − 1×(0.0000) ≈ −46 ± 20 kJ/mol

3 CuS + Sc2S3 ⟶ CuS2 + 2 CuScS2
Formation energies (kJ/mol): CuS −54.3; Sc2S3 −1068.4; CuS2 −56.9; CuScS2 −589.3.
ΔE = 1×(−56.9) + 2×(−589.3) − 3×(−54.3) − 1×(−1068.4) ≈ −4 ± 20 kJ/mol

4 PdSe + 2 Ce ⟶ Ce2Se3 + Pd4Se
Formation energies (kJ/mol): PdSe −74.8; Ce 0.0; Ce2Se3 −1085.3; Pd4Se −94.2.
ΔE = 1×(−1085.3) + 1×(−94.2) − 4×(−74.8) − 2×(0.0) ≈ −880 ± 40 kJ/mol

PdBr2 + CsBr ⟶ CsPdBr3
Formation energies (kJ/mol): PdBr2 −112.1; CsBr −400.1; CsPdBr3 −520.6.
ΔE = 1×(−520.6) − 1×(−112.1) − 1×(−400.1) ≈ −8 ± 4 kJ/mol

TcI4 + SrI2: no products of lower energy found


ZrSe2 + GeSe2: no products of lower energy found
HoBr3 + SmBr3: no products of lower energy found